# Relaxed crystal structures (computed, from a machine-learned potential, ±0.05 eV per atom)

### MnH12C2NCl3O2
Space group P1 (No. 1), 84 atoms in the conventional cell
Cell: a = 9.005 Å, b = 9.973 Å, c = 12.280 Å, α = 74.48 °, β = 74.37 °, γ = 79.55 °
Mn: neighbours 2 O at 1.61–1.81 Å, 2 Cl at 2.18–2.34 Å
H: neighbours 0 to 1 Cl at 1.30 Å, 0 to 1 O at 0.97 Å, 0 to 1 N at 1.02 Å, 0 to 1 C at 1.08 Å
C: neighbours 3 H at 1.08 Å, 1 N at 1.48 Å
N: neighbours 2 H at 1.02 Å, 2 C at 1.48 Å
Cl: neighbours 0 to 1 Mn at 2.18–2.34 Å, 0 to 1 H at 1.30 Å
O: neighbours 1 Mn at 1.61–1.81 Å, 0 to 1 H at 0.97 Å
Volume 254.0 Å³ per formula unit, formation energy -11.09 eV per formula unit

---

### MnH12C2NCl3O2
Space group P2_1 (No. 4), 84 atoms in the conventional cell
Cell: a = 11.101 Å, b = 8.776 Å, c = 12.202 Å, β = 116.88 °
Mn ×2; neighbours 2 O at 1.66 Å, 2 Cl at 2.32–2.38 Å
Mn ×2; neighbours 2 O at 1.65 Å, 2 Cl at 2.33–2.38 Å
H ×2; neighbours 1 H at 0.74 Å
H ×2
H ×2; neighbours 1 H at 0.74 Å
H ×2
H ×2; neighbours 1 Cl at 1.35 Å
H ×2; neighbours 1 Cl at 1.35 Å
H ×2; neighbours 1 Cl at 1.35 Å
H ×2; neighbours 1 Cl at 1.35 Å
H ×2; neighbours 1 N at 1.03 Å
H ×2; neighbours 1 N at 1.03 Å
H ×2; neighbours 1 N at 1.03 Å
H ×2; neighbours 1 N at 1.03 Å
H ×2; neighbours 1 C at 1.09 Å
H ×2; neighbours 1 C at 1.09 Å
H ×2; neighbours 1 C at 1.09 Å
H ×2; neighbours 1 C at 1.09 Å
H ×2; neighbours 1 C at 1.09 Å
H ×2; neighbours 1 C at 1.09 Å
H ×2; neighbours 1 C at 1.09 Å
H ×2; neighbours 1 C at 1.09 Å
H ×2; neighbours 1 C at 1.09 Å
H ×2; neighbours 1 C at 1.09 Å
H ×2; neighbours 1 C at 1.09 Å
H ×2; neighbours 1 C at 1.09 Å
C ×2; neighbours 3 H at 1.09 Å, 1 N at 1.48 Å
C ×2; neighbours 3 H at 1.09 Å, 1 N at 1.48 Å
C ×2; neighbours 3 H at 1.09 Å, 1 N at 1.48 Å
C ×2; neighbours 3 H at 1.09 Å, 1 N at 1.48 Å
N ×2; neighbours 2 H at 1.03 Å, 2 C at 1.48 Å
N ×2; neighbours 2 H at 1.03 Å, 2 C at 1.48 Å
Cl ×2; neighbours 2 Mn at 2.32–2.38 Å
Cl ×2; neighbours 2 Mn at 2.33–2.38 Å
Cl ×2; neighbours 1 H at 1.35 Å
Cl ×2; neighbours 1 H at 1.35 Å
Cl ×2; neighbours 1 H at 1.35 Å
Cl ×2; neighbours 1 H at 1.35 Å
O ×2; neighbours 1 Mn at 1.66 Å
O ×2; neighbours 1 Mn at 1.65 Å
O ×2; neighbours 1 Mn at 1.66 Å
O ×2; neighbours 1 Mn at 1.66 Å
Volume 265.1 Å³ per formula unit, formation energy -9.81 eV per formula unit

---

# Relaxed crystal structures (±1.2 kcal/mol per atom)

MnH44C12N8Cl2O10
Space group P-1 (No. 2), 77 atoms in the conventional cell
Cell: a = 9.306 Å, b = 9.417 Å, c = 9.442 Å, α = 119.53 °, β = 94.31 °, γ = 101.98 °
Mn ×1 at 0.5000 0.5000 0.5000
H ×2 at 0.7054 0.4063 0.6595
H ×2 at 0.6212 0.2465 0.4824
H ×2 at 0.6268 0.7851 0.8228
H ×2 at 0.6987 0.8348 0.7010
H ×2 at 0.6999 0.4497 0.2652
H ×2 at 0.6293 0.5947 0.2907
H ×2 at 0.8131 0.1061 0.8155
H ×2 at 0.9206 0.0096 0.7155
H ×2 at 0.8364 0.4229 0.8993
H ×2 at 0.9470 0.5340 0.8537
H ×2 at 0.6405 0.1054 0.1447
H ×2 at 0.4776 0.9539 0.1271
H ×2 at 0.6362 0.9300 0.4727
H ×2 at 0.4749 0.8549 0.3132
H ×2 at 0.6460 0.6069 0.9766
H ×2 at 0.4802 0.6706 0.0304
H ×2 at 0.8572 0.2067 0.3570
H ×2 at 0.8544 0.1321 0.4981
H ×2 at 0.8643 0.8085 0.0015
H ×2 at 0.8613 0.0227 0.0745
H ×2 at 0.8611 0.7075 0.1895
H ×2 at 0.8564 0.8463 0.4016
C ×2 at 0.5999 0.9960 0.1576
C ×2 at 0.5973 0.8960 0.3454
C ×2 at 0.6026 0.7099 0.0611
C ×2 at 0.8165 0.0973 0.3701
C ×2 at 0.8216 0.9122 0.0862
C ×2 at 0.8185 0.8116 0.2737
N ×2 at 0.6565 0.8562 0.0413
N ×2 at 0.6513 0.0455 0.3309
N ×2 at 0.6535 0.7540 0.2326
N ×2 at 0.8771 0.9597 0.2581
Cl ×2 at 0.8156 0.3148 0.0622
O ×2 at 0.6211 0.3621 0.5671
O ×2 at 0.6263 0.7457 0.7049
O ×2 at 0.6420 0.5213 0.3344
O ×2 at 0.8144 0.0090 0.7090
O ×2 at 0.8414 0.4770 0.8342
Volume 688.9 Å³ per formula unit, formation energy -938 kcal/mol

MnH9CNCl3O2
Space group P2_1/c (No. 14), 68 atoms in the conventional cell
Cell: a = 7.710 Å, b = 8.974 Å, c = 11.464 Å, β = 91.54 °
Mn ×4 at 0.0336 0.4930 0.2523
H ×4 at 0.4737 0.3778 0.2701
H ×4 at 0.6397 0.4187 0.1844
H ×4 at 0.6464 0.2677 0.2676
H ×4 at 0.7844 0.6617 0.1275
H ×4 at 0.8108 0.5176 0.0544
H ×4 at 0.8193 0.4921 0.4468
H ×4 at 0.8478 0.3267 0.4133
H ×4 at 0.3476 0.2662 0.1057
H ×4 at 0.5643 0.1718 0.0769
C ×4 at 0.4822 0.2442 0.1258
N ×4 at 0.5651 0.3328 0.2163
Cl ×4 at 0.2549 0.5816 0.1136
Cl ×4 at 0.2639 0.3963 0.3914
Cl ×4 at 0.9861 0.2444 0.1514
O ×4 at 0.8083 0.5551 0.1344
O ×4 at 0.8382 0.4264 0.3808
Volume 198.2 Å³ per formula unit, formation energy -314 kcal/mol

ZnMnH22C5N10Cl4O6
Space group P-1 (No. 2), 98 atoms in the conventional cell
Cell: a = 7.569 Å, b = 12.177 Å, c = 13.510 Å, α = 110.71 °, β = 102.30 °, γ = 102.57 °
Mn ×2 at 0.9707 0.7783 0.7529
Zn ×2 at 0.5344 0.2738 0.6990
H ×2 at 0.0369 0.7809 0.3831
H ×2 at 0.8925 0.8570 0.4448
H ×2 at 0.2341 0.7326 0.6189
H ×2 at 0.2367 0.7072 0.4839
H ×2 at 0.4574 0.9101 0.8175
H ×2 at 0.4541 0.0011 0.7459
H ×2 at 0.7918 0.9112 0.6262
H ×2 at 0.6290 0.9937 0.6284
H ×2 at 0.4720 0.5420 0.7490
H ×2 at 0.5380 0.6906 0.7548
H ×2 at 0.0172 0.5417 0.7678
H ×2 at 0.1825 0.4627 0.7681
H ×2 at 0.2888 0.1325 0.0760
H ×2 at 0.3501 0.2366 0.0207
H ×2 at 0.1371 0.0204 0.7427
H ×2 at 0.2554 0.1764 0.8314
H ×2 at 0.9231 0.6219 0.0586
H ×2 at 0.7504 0.5394 0.9278
H ×2 at 0.1603 0.7957 0.0932
H ×2 at 0.1677 0.8488 0.9894
H ×2 at 0.7233 0.5366 0.6065
H ×2 at 0.7216 0.6201 0.5434
C ×2 at 0.0584 0.8009 0.5425
C ×2 at 0.6525 0.9134 0.7377
C ×2 at 0.2689 0.6287 0.7587
C ×2 at 0.2144 0.0575 0.9072
C ×2 at 0.9537 0.6896 0.9425
N ×2 at 0.9840 0.8081 0.4472
N ×2 at 0.1909 0.7451 0.5487
N ×2 at 0.5298 0.9610 0.7851
N ×2 at 0.7009 0.9477 0.6616
N ×2 at 0.4432 0.6216 0.7597
N ×2 at 0.1413 0.5320 0.7568
N ×2 at 0.3111 0.1476 0.0100
N ×2 at 0.1968 0.0885 0.8208
N ×2 at 0.8644 0.6138 0.9810
N ×2 at 0.1132 0.7822 0.0128
Cl ×2 at 0.5142 0.3665 0.5784
Cl ×2 at 0.3590 0.0719 0.6021
Cl ×2 at 0.8455 0.2892 0.7628
Cl ×2 at 0.4306 0.3731 0.8394
O ×2 at 0.0033 0.8465 0.6262
O ×2 at 0.7228 0.8417 0.7696
O ×2 at 0.2288 0.7241 0.7588
O ×2 at 0.1478 0.9472 0.8938
O ×2 at 0.8860 0.6728 0.8425
O ×2 at 0.8013 0.6091 0.6032
Volume 539.0 Å³ per formula unit, formation energy -798 kcal/mol

Mo2H37C12N3Cl8
Space group Pnma (No. 62), 248 atoms in the conventional cell
Cell: a = 24.174 Å, b = 9.585 Å, c = 11.520 Å
Mo ×4 at 0.1012 0.2500 0.2757
Mo ×4 at 0.1897 0.2500 0.1939
H ×4 at 0.1221 0.2500 0.1257
H ×4 at 0.5023 0.2500 0.4772
H ×8 at 0.4796 0.3434 0.6032
H ×4 at 0.3347 0.2500 0.5652
H ×8 at 0.3823 0.3442 0.6539
H ×8 at 0.4385 0.3782 0.3651
H ×8 at 0.3657 0.3738 0.3991
H ×8 at 0.4126 0.4679 0.4899
H ×4 at 0.3279 0.2500 0.0929
H ×8 at 0.3316 0.3434 0.9596
H ×4 at 0.4751 0.2500 0.9016
H ×8 at 0.4165 0.1561 0.8491
H ×8 at 0.4056 0.3760 0.1608
H ×8 at 0.4697 0.3735 0.0838
H ×8 at 0.4122 0.4687 0.0267
H ×4 at 0.2462 0.2500 0.8620
H ×8 at 0.2771 0.3438 0.7446
H ×4 at 0.1708 0.2500 0.5355
H ×8 at 0.2337 0.3435 0.5563
H ×8 at 0.1631 0.3762 0.8328
H ×8 at 0.1929 0.4685 0.7142
H ×8 at 0.1298 0.3737 0.6931
C ×4 at 0.4742 0.2500 0.5510
C ×4 at 0.3759 0.2500 0.6029
C ×8 at 0.4075 0.3774 0.4337
C ×4 at 0.3447 0.2500 0.0054
C ×4 at 0.4303 0.2500 0.8934
C ×8 at 0.4249 0.3769 0.0755
C ×4 at 0.2547 0.2500 0.7692
C ×4 at 0.2107 0.2500 0.5786
C ×8 at 0.1691 0.3769 0.7392
N ×4 at 0.4164 0.2500 0.5054
N ×4 at 0.4062 0.2500 0.0124
N ×4 at 0.2009 0.2500 0.7065
Cl ×8 at 0.1662 0.4356 0.3367
Cl ×8 at 0.0385 0.4305 0.2144
Cl ×4 at 0.0674 0.2500 0.4804
Cl ×8 at 0.2100 0.4280 0.0551
Cl ×4 at 0.2827 0.2500 0.2856
Volume 667.4 Å³ per formula unit, formation energy -504 kcal/mol

MoH20C7NClO6
Space group P2_12_12_1 (No. 19), 144 atoms in the conventional cell
Cell: a = 8.209 Å, b = 11.475 Å, c = 13.541 Å
Mo ×4 at 0.7509 0.0568 0.0275
H ×4 at 0.6571 0.3035 0.9919
H ×4 at 0.8493 0.3022 0.9870
H ×4 at 0.6223 0.5071 0.8142
H ×4 at 0.8302 0.4685 0.8068
H ×4 at 0.6866 0.4421 0.6475
H ×4 at 0.8405 0.5471 0.6328
H ×4 at 0.6328 0.5893 0.6429
H ×4 at 0.0299 0.5938 0.8100
H ×4 at 0.9565 0.6829 0.7131
H ×4 at 0.1600 0.7827 0.8125
H ×4 at 0.0430 0.7701 0.9203
H ×4 at 0.9739 0.8588 0.8210
H ×4 at 0.7265 0.8228 0.8236
H ×4 at 0.6952 0.7498 0.7110
H ×4 at 0.4353 0.7963 0.7790
H ×4 at 0.4806 0.7369 0.8963
H ×4 at 0.4516 0.6451 0.7926
H ×4 at 0.8775 0.5757 0.9573
H ×4 at 0.6631 0.5950 0.9535
H ×4 at 0.7916 0.7192 0.9677
C ×4 at 0.7384 0.5300 0.7809
C ×4 at 0.7252 0.5291 0.6694
C ×4 at 0.9601 0.6719 0.7928
C ×4 at 0.0357 0.7780 0.8404
C ×4 at 0.6791 0.7434 0.7904
C ×4 at 0.5019 0.7278 0.8172
C ×4 at 0.7797 0.6336 0.9341
N ×4 at 0.7878 0.6460 0.8246
Cl ×4 at 0.7405 0.0570 0.8513
O ×4 at 0.5193 0.0967 0.0288
O ×4 at 0.5934 0.1011 0.1273
O ×4 at 0.9230 0.0952 0.1191
O ×4 at 0.9846 0.0885 0.0177
O ×4 at 0.7449 0.9107 0.0356
O ×4 at 0.7537 0.2580 0.0067
Volume 318.9 Å³ per formula unit, formation energy -374 kcal/mol

Mo2H18C6NClO7
Space group P2_1/c (No. 14), 140 atoms in the conventional cell
Cell: a = 8.599 Å, b = 10.775 Å, c = 14.889 Å, β = 98.31 °
Mo ×4 at 0.3528 0.2184 0.0563
Mo ×4 at 0.5755 0.9823 0.1224
H ×4 at 0.2502 0.8433 0.0126
H ×4 at 0.1836 0.9513 0.0892
H ×4 at 0.1208 0.9660 0.9706
H ×4 at 0.3985 0.3031 0.8126
H ×4 at 0.4991 0.3779 0.9113
H ×4 at 0.6003 0.2721 0.8479
H ×4 at 0.0459 0.7320 0.3506
H ×4 at 0.9841 0.8011 0.2424
H ×4 at 0.1888 0.7707 0.2792
H ×4 at 0.9625 0.0516 0.4037
H ×4 at 0.8502 0.9512 0.3231
H ×4 at 0.9320 0.8929 0.4319
H ×4 at 0.2396 0.4865 0.9477
H ×4 at 0.3354 0.6029 0.8903
H ×4 at 0.2041 0.6468 0.9672
H ×4 at 0.2355 0.9890 0.2477
H ×4 at 0.0282 0.0139 0.2180
H ×4 at 0.1397 0.1052 0.3049
C ×4 at 0.2180 0.9396 0.0222
C ×4 at 0.4888 0.2925 0.8717
C ×4 at 0.0772 0.7968 0.3002
C ×4 at 0.9480 0.9572 0.3780
C ×4 at 0.2287 0.5783 0.9174
C ×4 at 0.1272 0.0147 0.2724
N ×4 at 0.0950 0.9224 0.3420
Cl ×4 at 0.1099 0.2308 0.9485
O ×4 at 0.3866 0.3742 0.0582
O ×4 at 0.2470 0.1901 0.1424
O ×4 at 0.7626 0.9763 0.1780
O ×4 at 0.4583 0.9492 0.2023
O ×4 at 0.5541 0.1578 0.1082
O ×4 at 0.3518 0.0167 0.0148
O ×4 at 0.4497 0.1926 0.9278
Volume 341.2 Å³ per formula unit, formation energy -538 kcal/mol